# Crystal structures (calculated, machine-learned potential, ±0.05 eV per atom)

LiTm2Al
Space group Fm-3m (No. 225), 16 atoms in the conventional cell
Cell: a = 7.149 Å
Li ×4 at 0.5000 0.5000 0.0000; neighbours 8 Tm at 3.10 Å
Tm ×8 at 0.2500 0.2500 0.2500; neighbours 4 Al at 3.10 Å, 4 Li at 3.10 Å, 6 Tm at 3.57 Å
Al ×4 at 0.5000 0.5000 0.5000; neighbours 8 Tm at 3.10 Å
Volume 91.3 Å³ per formula unit, formation energy -0.92 eV per formula unit

---

CaCo5Fe3O16
Space group P1 (No. 1), 25 atoms in the conventional cell
Cell: a = 5.528 Å, b = 5.569 Å, c = 8.917 Å, α = 88.01 °, β = 88.85 °, γ = 62.23 °
Ca ×1 at 0.8014 0.8074 0.5602; neighbours 8 O at 2.06–3.12 Å
Fe ×1 at 0.6646 0.1832 0.8062; neighbours 6 O at 1.79–1.94 Å
Fe ×1 at 0.8421 0.3235 0.2805; neighbours 6 O at 1.85–1.93 Å
Fe ×1 at 0.8383 0.8302 0.2603; neighbours 6 O at 1.82–2.00 Å
Co ×1 at 0.1700 0.1669 0.8090; neighbours 6 O at 1.83–1.89 Å
Co ×1 at 0.3300 0.3397 0.5224; neighbours 6 O at 1.91–2.03 Å
Co ×1 at 0.1827 0.6613 0.8021; neighbours 6 O at 1.81–1.94 Å
Co ×1 at 0.3363 0.8301 0.2781; neighbours 6 O at 1.86–1.99 Å
Co ×1 at 0.6599 0.6684 0.0132; neighbours 6 O at 1.87–1.91 Å
O ×1 at 0.1599 0.1699 0.3924; neighbours 1 Fe at 1.85 Å, 2 Co at 1.99–2.02 Å
O ×1 at 0.0620 0.4621 0.6802; neighbours 3 Co at 1.83–1.92 Å, 1 Ca at 2.06 Å
O ×1 at 0.3441 0.3301 0.9112; neighbours 1 Fe at 1.82 Å, 2 Co at 1.87 Å
O ×1 at 0.9998 0.0067 0.6968; neighbours 2 Co at 1.89–1.92 Å, 1 Fe at 1.91 Å, 1 Ca at 2.28 Å
O ×1 at 0.0077 0.0092 0.1688; neighbours 2 Fe at 1.82–1.87 Å, 1 Co at 1.89 Å
O ×1 at 0.1525 0.6693 0.3909; neighbours 2 Co at 1.89–1.98 Å, 1 Fe at 1.93 Å, 1 Ca at 2.28 Å
O ×1 at 0.4598 0.0661 0.6793; neighbours 2 Co at 1.83–1.91 Å, 1 Fe at 1.94 Å, 1 Ca at 2.06 Å
O ×1 at 0.4893 0.4869 0.6656; neighbours 1 Fe at 1.94 Å, 2 Co at 1.94–1.97 Å, 1 Ca at 3.12 Å
O ×1 at 0.3312 0.8328 0.9070; neighbours 3 Co at 1.81–1.87 Å
O ×1 at 0.6630 0.1573 0.3878; neighbours 2 Fe at 1.87–2.00 Å, 1 Co at 2.03 Å, 1 Ca at 2.28 Å
O ×1 at 0.5194 0.5180 0.1591; neighbours 2 Co at 1.87–1.90 Å, 1 Fe at 1.93 Å
O ×1 at 0.5294 0.9552 0.1470; neighbours 1 Fe at 1.83 Å, 2 Co at 1.88–1.89 Å
O ×1 at 0.6688 0.6528 0.3771; neighbours 1 Co at 1.86 Å, 2 Fe at 1.86–1.92 Å, 1 Ca at 2.16 Å
O ×1 at 0.8290 0.3363 0.9091; neighbours 1 Fe at 1.79 Å, 2 Co at 1.89 Å
O ×1 at 0.9607 0.5246 0.1454; neighbours 2 Fe at 1.85–1.92 Å, 1 Co at 1.89 Å
O ×1 at 0.8315 0.8347 0.8971; neighbours 1 Fe at 1.88 Å, 2 Co at 1.88–1.91 Å, 1 Ca at 3.02 Å
Volume 242.7 Å³ per formula unit, formation energy -31.08 eV per formula unit

---

K2PdS6O21
Space group P-1 (No. 2), 120 atoms in the conventional cell
Cell: a = 11.195 Å, b = 11.240 Å, c = 16.225 Å, α = 79.38 °, β = 70.10 °, γ = 61.39 °
K ×2 at 0.9045 0.2873 0.5801; neighbours 10 O at 2.69–3.49 Å
K ×2 at 0.8941 0.7506 0.0809; neighbours 10 O at 2.68–3.39 Å
K ×2 at 0.4214 0.7262 0.1355; neighbours 9 O at 2.67–3.42 Å
K ×2 at 0.5912 0.8098 0.3901; neighbours 8 O at 2.70–3.23 Å
Pd ×2 at 0.7668 0.7487 0.7363; neighbours 6 O at 1.96–1.98 Å
Pd ×2 at 0.7532 0.2455 0.2351; neighbours 6 O at 1.97 Å
S ×2 at 0.0473 0.0349 0.1273; neighbours 4 O at 1.41–1.64 Å
S ×2 at 0.0580 0.5137 0.6475; neighbours 4 O at 1.41–1.64 Å
S ×2 at 0.4773 0.9898 0.8193; neighbours 4 O at 1.41–1.62 Å
S ×2 at 0.4614 0.4636 0.3399; neighbours 4 O at 1.42–1.63 Å
S ×2 at 0.8455 0.4491 0.7752; neighbours 4 O at 1.42–1.62 Å
S ×2 at 0.6964 0.8522 0.5582; neighbours 4 O at 1.42–1.62 Å
S ×2 at 0.8703 0.9401 0.2620; neighbours 4 O at 1.42–1.62 Å
S ×2 at 0.6723 0.3066 0.4280; neighbours 4 O at 1.41–1.62 Å
S ×2 at 0.8200 0.4677 0.1098; neighbours 4 O at 1.42–1.62 Å
S ×2 at 0.6819 0.3447 0.0615; neighbours 4 O at 1.41–1.64 Å
S ×2 at 0.8324 0.9670 0.6168; neighbours 4 O at 1.41–1.63 Å
S ×2 at 0.6522 0.8230 0.9280; neighbours 4 O at 1.41–1.63 Å
O ×2 at 0.5580 0.8560 0.7729; neighbours 1 S at 1.52 Å, 1 Pd at 1.97 Å
O ×2 at 0.7950 0.9132 0.7098; neighbours 1 S at 1.51 Å, 1 Pd at 1.97 Å
O ×2 at 0.5458 0.3336 0.2893; neighbours 1 S at 1.51 Å, 1 Pd at 1.97 Å
O ×2 at 0.7382 0.0751 0.2743; neighbours 1 S at 1.51 Å, 1 Pd at 1.97 Å
O ×2 at 0.7263 0.2262 0.1249; neighbours 1 S at 1.51 Å, 1 Pd at 1.98 Å
O ×2 at 0.3414 0.0024 0.8703; neighbours 1 S at 1.41 Å, 1 K at 2.77 Å
O ×2 at 0.7711 0.7383 0.6151; neighbours 1 S at 1.50 Å, 1 Pd at 1.97 Å
O ×2 at 0.9564 0.9474 0.1597; neighbours 2 S at 1.62–1.64 Å, 1 K at 3.18 Å
O ×2 at 0.9747 0.6341 0.7067; neighbours 1 S at 1.51 Å, 1 Pd at 1.98 Å
O ×2 at 0.9627 0.1498 0.1912; neighbours 1 S at 1.51 Å, 1 Pd at 1.97 Å
O ×2 at 0.7499 0.4237 0.1986; neighbours 1 S at 1.51 Å, 1 Pd at 1.97 Å
O ×2 at 0.5629 0.4513 0.3961; neighbours 2 S at 1.62 Å
O ×2 at 0.9581 0.4352 0.6784; neighbours 2 S at 1.62 Å, 1 K at 2.87 Å
O ×2 at 0.5989 0.2262 0.4622; neighbours 1 S at 1.42 Å, 1 K at 2.73 Å
O ×2 at 0.7820 0.7513 0.8525; neighbours 1 S at 1.51 Å, 1 Pd at 1.96 Å
O ×2 at 0.7269 0.5898 0.7699; neighbours 1 S at 1.51 Å, 1 Pd at 1.98 Å
O ×2 at 0.5700 0.9701 0.8832; neighbours 2 S at 1.62 Å, 1 K at 3.42 Å
O ×2 at 0.1809 0.9542 0.1432; neighbours 1 S at 1.42 Å, 1 K at 2.67 Å
O ×2 at 0.4866 0.1013 0.7642; neighbours 1 S at 1.42 Å, 2 K at 2.78–3.42 Å
O ×2 at 0.4489 0.5834 0.2887; neighbours 1 S at 1.42 Å, 2 K at 2.73–3.49 Å
O ×2 at 0.7981 0.3531 0.7738; neighbours 1 S at 1.42 Å, 2 K at 2.85–3.05 Å
O ×2 at 0.8283 0.8383 0.2638; neighbours 1 S at 1.42 Å, 2 K at 2.87–3.03 Å
O ×2 at 0.5524 0.4572 0.0999; neighbours 1 S at 1.42 Å, 1 K at 2.73 Å
O ×2 at 0.5590 0.7620 0.9573; neighbours 1 S at 1.42 Å, 1 K at 2.83 Å
O ×2 at 0.7059 0.2945 0.9806; neighbours 1 S at 1.41 Å, 1 K at 2.82 Å
O ×2 at 0.3363 0.4590 0.3985; neighbours 1 S at 1.42 Å, 1 K at 2.81 Å
O ×2 at 0.7049 0.9814 0.5825; neighbours 2 S at 1.62 Å, 1 K at 2.94 Å
O ×2 at 0.1854 0.4290 0.6707; neighbours 1 S at 1.42 Å, 1 K at 2.70 Å
O ×2 at 0.5473 0.8993 0.5801; neighbours 1 S at 1.42 Å, 2 K at 2.92–3.23 Å
O ×2 at 0.7910 0.2538 0.3438; neighbours 1 S at 1.51 Å, 1 Pd at 1.98 Å
O ×2 at 0.6983 0.8542 0.9885; neighbours 1 S at 1.41 Å, 1 K at 2.75 Å
O ×2 at 0.9574 0.9231 0.3136; neighbours 1 S at 1.42 Å, 1 K at 2.79 Å
O ×2 at 0.8031 0.1031 0.6210; neighbours 1 S at 1.41 Å, 1 K at 2.69 Å
O ×2 at 0.0401 0.0764 0.0407; neighbours 1 S at 1.41 Å, 1 K at 2.68 Å
O ×2 at 0.7235 0.3428 0.4830; neighbours 1 S at 1.41 Å, 1 K at 2.75 Å
O ×2 at 0.9620 0.8741 0.5617; neighbours 1 S at 1.42 Å, 1 K at 2.72 Å
O ×2 at 0.0640 0.5440 0.5582; neighbours 1 S at 1.41 Å, 1 K at 2.70 Å
O ×2 at 0.8088 0.3895 0.0403; neighbours 2 S at 1.62–1.64 Å, 1 K at 3.01 Å
O ×2 at 0.7787 0.8186 0.4694; neighbours 1 S at 1.43 Å, 2 K at 2.86–3.00 Å
O ×2 at 0.7335 0.6096 0.1004; neighbours 1 S at 1.43 Å, 2 K at 2.83–2.96 Å
O ×2 at 0.9688 0.4195 0.0893; neighbours 1 S at 1.42 Å, 2 K at 3.15–3.39 Å
O ×2 at 0.9137 0.4355 0.8380; neighbours 1 S at 1.42 Å, 1 K at 2.71 Å
Volume 421.2 Å³ per formula unit, formation energy -43.15 eV per formula unit